## Lowest-energy products of mixtures of solids, 0 K (computed, machine-learned potential)

Eu2O3 + Ni: no products of lower energy found
PtI2 + 2 Hg2I2 -> 3 HgI2 + PtHg   -18 ± 1.8 kcal/mol
SrO + CoO: no products of lower energy found
PrF3 + ThF4: no products of lower energy found

---

EuSe + Y2Se3 ⟶ EuY2Se4   -0.24 ± 0.2 eV
Tm2O3 + Gd2O3: no products of lower energy found
TlF3 + 2 MnF2 ⟶ MnF3 + TlMnF4   -0.16 ± 0.07 eV
Cs2S + Ni: no products of lower energy found
3 PdCl2 + 2 Nd ⟶ 3 Pd + 2 NdCl3   -15.90 ± 0.2 eV
Ce2O3 + V: no products of lower energy found
LaF3 + ScF3: no products of lower energy found
TbBr3 + Sn: no products of lower energy found
MoO3 + GeO2: no products of lower energy found
Cr2Te3 + MgTe: no products of lower energy found

---

ErI3 + EuI2: no products of lower energy found
NbF5 + AsF5: no products of lower energy found